# Crystal structure (computed, ±3 kJ/mol per atom)

### VF4
Space group Pbam (No. 55), 10 atoms in the conventional cell
Cell: a = 4.607 Å, b = 8.968 Å, c = 3.013 Å
V ×2 at 0.0000 0.5000 0.5000; neighbours 6 F at 1.72–1.93 Å
F ×4 at 0.7830 0.8744 0.5000; neighbours 1 V at 1.72 Å
F ×4 at 0.6723 0.1017 0.0000; neighbours 2 V at 1.93 Å
Volume 62.2 Å³ per formula unit, formation energy -1359 kJ/mol